Solid-state reactions, energies at 0 K (calculated)

2 BaO + OsO2 → Ba2OsO4
Formation energies (kJ/mol): BaO -553; OsO2 -285; Ba2OsO4 -1525.
ΔE = 1×(-1525) − 2×(-553) − 1×(-285) = -134 ± 11 kJ/mol

2 P2O5 + ThO2 → ThP4O12
Formation energies (kJ/mol): P2O5 -1522; ThO2 -1234; ThP4O12 -4633.
ΔE = 1×(-4633) − 2×(-1522) − 1×(-1234) = -355 ± 30 kJ/mol

NaCl + ScCl3 → NaScCl4
Formation energies (kJ/mol): NaCl -413; ScCl3 -951; NaScCl4 -1366.
ΔE = 1×(-1366) − 1×(-413) − 1×(-951) = -2 ± 4 kJ/mol

3 UO3 + 5 SrO → Sr5U3O14
Formation energies (kJ/mol): UO3 -1243; SrO -593; Sr5U3O14 -7320.
ΔE = 1×(-7320) − 3×(-1243) − 5×(-593) = -626 ± 40 kJ/mol

4 Na2O + Ga2O3 → Na8Ga2O7
Formation energies (kJ/mol): Na2O -414; Ga2O3 -1099; Na8Ga2O7 -3059.
ΔE = 1×(-3059) − 4×(-414) − 1×(-1099) = -304 ± 30 kJ/mol

4 BaO + Ga2O3 → Ba4Ga2O7
Formation energies (kJ/mol): BaO -552.8; Ga2O3 -1098.8; Ba4Ga2O7 -3496.3.
ΔE = 1×(-3496.3) − 4×(-552.8) − 1×(-1098.8) ≈ -186 ± 20 kJ/mol

Sb2S3 + 5 Li2S → 2 Li5SbS4
Formation energies (kJ/mol): Sb2S3 -147.3; Li2S -447.1; Li5SbS4 -1149.0.
ΔE = 2×(-1149.0) − 1×(-147.3) − 5×(-447.1) ≈ 85 ± 40 kJ/mol

Ge3N4 + Be3N2 → 3 BeGeN2
Formation energies (kJ/mol): Ge3N4 -114.0; Be3N2 -601.0; BeGeN2 -304.4.
ΔE = 3×(-304.4) − 1×(-114.0) − 1×(-601.0) ≈ -198 ± 40 kJ/mol